# Relaxed crystal structures (calculated, machine-learned potential, ±0.05 eV/atom)

Pm2TlSn
Space group Fm-3m (No. 225), 16 atoms in the conventional cell
Cell: a = 7.615 Å
Pm ×8 at 0.7500 0.2500 0.2500; neighbours 4 Tl at 3.30 Å, 4 Sn at 3.30 Å, 6 Pm at 3.81 Å
Tl ×4 at 0.0000 0.5000 0.5000; neighbours 8 Pm at 3.30 Å
Sn ×4 at 0.5000 0.5000 0.5000; neighbours 8 Pm at 3.30 Å
Volume 110.4 Å³ per formula unit, formation energy -0.660 eV/atom

Sr3Pm
Space group P6_3/mmc (No. 194), 8 atoms in the conventional cell
Cell: a = 8.185 Å, c = 6.626 Å
Sr ×6 at 0.3423 0.1711 0.7500; neighbours 8 Sr at 3.98–4.20 Å, 4 Pm at 4.03–4.09 Å
Pm ×2 at 0.6667 0.3333 0.2500; neighbours 12 Sr at 4.03–4.09 Å
Volume 192.2 Å³ per formula unit, formation energy 0.201 eV/atom